Polymorphs of LiVO2F2 (computed, ±7 meV/atom)

1) P2_1, 65.9 Å³ per formula unit, relative energy 4 meV/atom; a = 6.152 Å, b = 3.554 Å, c = 6.484 Å, β = 111.7 °
   Li: 3 F at 1.87–1.99 Å, 1 O at 2.04 Å
   V: 4 O at 1.59–2.38 Å, 2 F at 1.86–1.92 Å
   O: 1 to 3 V at 1.59–2.38 Å, 0 to 1 Li at 2.04 Å
   F: 1 V at 1.86–1.92 Å, 1 to 2 Li at 1.87–1.99 Å
2) Pca2_1, 63.9 Å³ per formula unit, relative energy 15 meV/atom; a = 9.080 Å, b = 5.118 Å, c = 5.499 Å
   Li: 4 F at 1.97–2.08 Å, 2 O at 2.04–2.32 Å
   V: 4 O at 1.63–2.21 Å, 2 F at 1.86–1.88 Å
   O: 2 V at 1.63–2.21 Å, 1 Li at 2.04–2.32 Å
   F: 1 V at 1.86–1.88 Å, 2 Li at 1.97–2.08 Å
3) P2_1/c, 62.2 Å³ per formula unit, relative energy 54 meV/atom; a = 6.998 Å, b = 4.985 Å, c = 7.288 Å, β = 101.9 °
   Li: 2 F at 1.99–2.06 Å, 4 O at 2.00–2.20 Å
   V: 2 O at 1.61–1.64 Å, 4 F at 1.95–2.13 Å
   O: 1 V at 1.61–1.64 Å, 2 Li at 2.00–2.20 Å
   F: 1 Li at 1.99–2.06 Å, 2 V at 1.95–2.13 Å
4) P2_1/c, 62.0 Å³ per formula unit, relative energy 0 meV/atom; a = 7.196 Å, b = 4.787 Å, c = 7.414 Å, β = 103.6 °
   Li: 4 F at 1.86–2.22 Å, 1 O at 2.24 Å
   V: 4 O at 1.61–2.36 Å, 2 F at 1.86–1.93 Å
   O: 2 V at 1.61–2.36 Å, 0 to 1 Li at 2.24 Å
   F: 1 V at 1.86–1.93 Å, 2 Li at 1.86–2.22 Å
5) P2_1, 72.9 Å³ per formula unit, relative energy 62 meV/atom; a = 6.202 Å, b = 3.825 Å, c = 6.249 Å, β = 100.6 °
   Li: 1 F at 1.81 Å, 3 O at 1.96–2.02 Å
   V: 2 O at 1.61–1.65 Å, 3 F at 1.86–1.94 Å
   O: 1 V at 1.61–1.65 Å, 1 to 2 Li at 1.96–2.02 Å
   F: 1 to 2 V at 1.86–1.94 Å, 0 to 1 Li at 1.81 Å
6) P2, 69.0 Å³ per formula unit, relative energy 79 meV/atom; a = 6.855 Å, b = 5.863 Å, c = 6.884 Å, β = 94.5 °
   Li: 3 F at 1.81–1.99 Å, 1 to 3 O at 2.00–2.45 Å
   V: 2 to 4 O at 1.59–2.26 Å, 2 F at 1.81–1.98 Å, 0 to 2 V at 2.79 Å
   O: 1 to 2 V at 1.59–2.26 Å, 0 to 2 Li at 2.00–2.45 Å
   F: 1 to 2 Li at 1.81–1.99 Å, 1 V at 1.81–1.98 Å

---

Polymorphs of MgV4O4F8

a) P1, 198.8 Å³ per formula unit, energy above the lowest 2 meV/atom
   Mg: 3 O at 1.95–2.16 Å, 3 F at 1.96–2.11 Å
   V: 2 O at 1.63–2.00 Å, 4 F at 1.88–2.12 Å
   O: 2 V at 1.63–2.00 Å, 0 to 1 Mg at 1.95–2.16 Å
   F: 2 V at 1.88–2.12 Å, 0 to 1 Mg at 1.96–2.11 Å
b) P1, 202.5 Å³ per formula unit, energy above the lowest 0 meV/atom
   Mg: 2 O at 1.96–2.06 Å, 4 F at 1.97–2.14 Å
   V: 4 F at 1.89–2.21 Å, 2 O at 1.63–2.00 Å
   O: 2 V at 1.63–2.00 Å, 0 to 1 Mg at 1.96–2.06 Å
   F: 0 to 1 Mg at 1.97–2.14 Å, 2 V at 1.89–2.21 Å
c) P1, 202.1 Å³ per formula unit, energy above the lowest 16 meV/atom
   Mg: 4 F at 1.98–2.16 Å, 2 O at 1.98–2.03 Å
   V: 2 O at 1.62–1.99 Å, 4 F at 1.90–2.29 Å
   O: 2 V at 1.62–1.99 Å, 0 to 1 Mg at 1.98–2.03 Å
   F: 2 V at 1.90–2.29 Å, 0 to 1 Mg at 1.98–2.16 Å
d) P1, 196.6 Å³ per formula unit, energy above the lowest 30 meV/atom
   Mg: 3 O at 1.94–2.18 Å, 3 F at 1.97–2.11 Å
   V: 2 O at 1.64–2.15 Å, 4 F at 1.87–2.10 Å
   O: 2 V at 1.64–2.15 Å, 0 to 1 Mg at 1.94–2.18 Å
   F: 2 V at 1.87–2.10 Å, 0 to 1 Mg at 1.97–2.11 Å
e) P1, 202.9 Å³ per formula unit, energy above the lowest 2 meV/atom
   Mg: 4 F at 1.95–2.15 Å, 2 O at 1.97–2.11 Å
   V: 2 O at 1.61–2.20 Å, 4 F at 1.92–2.25 Å
   O: 2 V at 1.61–2.20 Å, 0 to 1 Mg at 1.97–2.11 Å
   F: 0 to 1 Mg at 1.95–2.15 Å, 2 V at 1.92–2.25 Å
f) P1, 201.1 Å³ per formula unit, energy above the lowest 5 meV/atom
   Mg: 4 F at 1.97–2.07 Å, 2 O at 1.99–2.04 Å
   V: 2 O at 1.63–2.02 Å, 4 F at 1.91–2.29 Å
   O: 2 V at 1.63–2.02 Å, 0 to 1 Mg at 1.99–2.04 Å
   F: 2 V at 1.91–2.29 Å, 0 to 1 Mg at 1.97–2.07 Å

---

Crystal structures (±0.7 kcal/mol per atom)

### V4O3F9
Space group P1 (No. 1), 32 atoms in the conventional cell
Cell: a = 5.083 Å, b = 5.268 Å, c = 16.953 Å, α = 83.50 °, β = 81.58 °, γ = 61.56 °
V ×1; neighbours 4 F at 1.89 Å, 2 O at 1.99 Å
V ×1; neighbours 4 F at 1.89–1.95 Å, 2 O at 1.96 Å
V ×1; neighbours 2 O at 1.63–1.97 Å, 4 F at 1.92–1.99 Å
V ×1; neighbours 2 O at 1.63–1.97 Å, 4 F at 1.91–2.01 Å
V ×1; neighbours 1 O at 1.63 Å, 5 F at 1.92–2.04 Å
V ×1; neighbours 1 O at 1.63 Å, 5 F at 1.91–2.04 Å
V ×1; neighbours 1 O at 1.62 Å, 5 F at 1.90–2.02 Å
V ×1; neighbours 1 O at 1.63 Å, 5 F at 1.90–2.02 Å
O ×1; neighbours 2 V at 1.62–2.00 Å
O ×1; neighbours 2 V at 1.63–1.96 Å
O ×1; neighbours 2 V at 1.63–1.99 Å
O ×1; neighbours 2 V at 1.63–1.97 Å
O ×1; neighbours 2 V at 1.63–1.97 Å
O ×1; neighbours 2 V at 1.63–1.98 Å
F ×1; neighbours 2 V at 1.89–1.96 Å
F ×1; neighbours 2 V at 1.92–1.94 Å
F ×1; neighbours 2 V at 1.89–1.96 Å
F ×1; neighbours 2 V at 1.93–2.01 Å
F ×1; neighbours 2 V at 1.90–1.94 Å
F ×1; neighbours 2 V at 1.90–1.96 Å
F ×1; neighbours 2 V at 1.91–1.95 Å
F ×1; neighbours 2 V at 1.92–1.94 Å
F ×1; neighbours 2 V at 1.93–1.99 Å
F ×1; neighbours 2 V at 1.91–1.95 Å
F ×1; neighbours 2 V at 1.92–1.95 Å
F ×1; neighbours 2 V at 1.93 Å
F ×1; neighbours 2 V at 1.90–2.04 Å
F ×1; neighbours 2 V at 1.90–1.94 Å
F ×1; neighbours 2 V at 1.91–1.95 Å
F ×1; neighbours 2 V at 1.91–2.02 Å
F ×1; neighbours 2 V at 1.92–2.02 Å
F ×1; neighbours 2 V at 1.90–2.04 Å
Volume 197.2 Å³ per formula unit, formation energy -1083 kcal/mol

---

### V2O3F2
Space group P-1 (No. 2), 14 atoms in the conventional cell
Cell: a = 4.766 Å, b = 5.414 Å, c = 6.544 Å, α = 103.08 °, β = 111.22 °, γ = 92.87 °
V ×2; neighbours 4 O at 1.64–2.47 Å, 2 F at 1.92–1.96 Å
V ×2; neighbours 4 O at 1.70–2.01 Å, 2 F at 1.96–2.00 Å, 1 V at 2.75 Å
O ×2; neighbours 3 V at 1.90–1.94 Å
O ×2; neighbours 3 V at 1.70–2.47 Å
O ×2; neighbours 2 V at 1.64–1.94 Å
F ×2; neighbours 2 V at 1.96 Å
F ×2; neighbours 2 V at 1.92–2.00 Å
Volume 75.8 Å³ per formula unit, formation energy -429 kcal/mol

---

### V4O3F9
Space group P1 (No. 1), 16 atoms in the conventional cell
Cell: a = 5.062 Å, b = 5.270 Å, c = 8.925 Å, α = 73.80 °, β = 89.80 °, γ = 61.49 °
V ×1; neighbours 4 F at 1.89 Å, 2 O at 1.99 Å
V ×1; neighbours 2 O at 1.62–1.97 Å, 4 F at 1.91–2.00 Å
V ×1; neighbours 1 O at 1.63 Å, 5 F at 1.91–2.03 Å
V ×1; neighbours 1 O at 1.62 Å, 5 F at 1.90–2.03 Å
O ×1; neighbours 2 V at 1.62–1.99 Å
O ×1; neighbours 2 V at 1.63–1.97 Å
O ×1; neighbours 2 V at 1.62–1.99 Å
F ×1; neighbours 2 V at 1.89–1.96 Å
F ×1; neighbours 2 V at 1.93–2.00 Å
F ×1; neighbours 2 V at 1.90–1.95 Å
F ×1; neighbours 2 V at 1.90–1.95 Å
F ×1; neighbours 2 V at 1.90–1.95 Å
F ×1; neighbours 2 V at 1.91–2.03 Å
F ×1; neighbours 2 V at 1.91–1.95 Å
F ×1; neighbours 2 V at 1.93 Å
F ×1; neighbours 2 V at 1.90–2.03 Å
Volume 198.5 Å³ per formula unit, formation energy -1084 kcal/mol

---

### V2O3F
Space group C2 (No. 5), 36 atoms in the conventional cell
Cell: a = 8.627 Å, b = 6.696 Å, c = 6.939 Å, β = 111.68 °
V ×4; neighbours 4 O at 1.92–1.99 Å, 2 F at 2.00 Å
V ×4; neighbours 5 O at 1.74–1.94 Å, 1 F at 2.27 Å
V ×2; neighbours 4 O at 1.92–1.98 Å, 2 F at 2.01 Å
V ×2; neighbours 5 O at 1.74–1.94 Å, 1 F at 2.28 Å
O ×4; neighbours 3 V at 1.92 Å
O ×4; neighbours 3 V at 1.92–1.94 Å
O ×4; neighbours 3 V at 1.92–1.94 Å
O ×4; neighbours 3 V at 1.74–1.98 Å
O ×2; neighbours 3 V at 1.74–1.99 Å
F ×4; neighbours 3 V at 2.01–2.27 Å
F ×2; neighbours 3 V at 2.00–2.28 Å
Volume 62.1 Å³ per formula unit, formation energy -369 kcal/mol

---

### V3O5F
Space group P-1 (No. 2), 18 atoms in the conventional cell
Cell: a = 5.425 Å, b = 5.442 Å, c = 6.884 Å, α = 73.02 °, β = 72.83 °, γ = 75.52 °
V ×2; neighbours 5 O at 1.80–2.11 Å, 1 F at 2.12 Å, 1 V at 2.48 Å
V ×2; neighbours 5 O at 1.71–1.98 Å, 1 F at 2.30 Å
V ×1; neighbours 4 O at 1.91–2.01 Å, 2 F at 2.00 Å
V ×1; neighbours 6 O at 1.93–1.99 Å
O ×2; neighbours 3 V at 1.71–2.11 Å
O ×2; neighbours 3 V at 1.80–1.99 Å
O ×2; neighbours 3 V at 1.91–1.98 Å
O ×2; neighbours 3 V at 1.90–1.93 Å
O ×2; neighbours 3 V at 1.84–1.96 Å
F ×2; neighbours 3 V at 2.00–2.30 Å
Volume 91.4 Å³ per formula unit, formation energy -542 kcal/mol

---

### VOF2
Space group C2 (No. 5), 48 atoms in the conventional cell
Cell: a = 22.424 Å, b = 5.089 Å, c = 5.326 Å, β = 101.00 °
V ×4; neighbours 2 O at 1.62–2.02 Å, 4 F at 1.91–2.03 Å
V ×4; neighbours 2 O at 1.60–2.20 Å, 4 F at 1.93 Å
V ×4; neighbours 2 O at 1.60–2.20 Å, 4 F at 1.93 Å
O ×4; neighbours 2 V at 1.60–2.20 Å
O ×4; neighbours 2 V at 1.62–2.02 Å
O ×4; neighbours 2 V at 1.60–2.20 Å
F ×2; neighbours 2 V at 1.94 Å
F ×4; neighbours 2 V at 1.94 Å
F ×2; neighbours 2 V at 1.93 Å
F ×4; neighbours 2 V at 1.93 Å
F ×4; neighbours 2 V at 1.93 Å
F ×4; neighbours 2 V at 1.91–2.03 Å
F ×4; neighbours 2 V at 1.93 Å
Volume 49.7 Å³ per formula unit, formation energy -264 kcal/mol

---

### V6O5F19
Space group P1 (No. 1), 30 atoms in the conventional cell
Cell: a = 5.551 Å, b = 5.551 Å, c = 12.326 Å, α = 77.08 °, β = 89.46 °, γ = 87.56 °
V ×1; neighbours 2 O at 1.59–2.32 Å, 4 F at 1.73–2.24 Å
V ×1; neighbours 5 F at 1.72–1.94 Å, 1 O at 2.29 Å
V ×1; neighbours 2 O at 1.58–2.16 Å, 4 F at 1.74–2.42 Å
V ×1; neighbours 2 O at 1.58–2.16 Å, 4 F at 1.74–2.43 Å
V ×1; neighbours 1 O at 1.58 Å, 5 F at 1.73–2.37 Å
V ×1; neighbours 2 O at 1.59–2.33 Å, 4 F at 1.73–2.24 Å
O ×1; neighbours 2 V at 1.58–2.33 Å
O ×1; neighbours 2 V at 1.59–2.16 Å
O ×1; neighbours 2 V at 1.59–2.16 Å
O ×1; neighbours 2 V at 1.58–2.32 Å
O ×1; neighbours 2 V at 1.58–2.29 Å
F ×1; neighbours 2 V at 1.77–2.24 Å
F ×1; neighbours 1 V at 1.73 Å
F ×1; neighbours 1 V at 1.72 Å
F ×1; neighbours 1 V at 1.74 Å
F ×1; neighbours 1 V at 1.72 Å
F ×1; neighbours 1 V at 1.74 Å
F ×1; neighbours 1 V at 1.74 Å
F ×1; neighbours 2 V at 1.77–2.37 Å
F ×1; neighbours 2 V at 1.75–2.43 Å
F ×1; neighbours 2 V at 1.92–1.94 Å
F ×1; neighbours 2 V at 1.75–2.42 Å
F ×1; neighbours 1 V at 1.74 Å
F ×1; neighbours 1 V at 1.74 Å
F ×1; neighbours 1 V at 1.73 Å
F ×1; neighbours 1 V at 1.73 Å
F ×1; neighbours 1 V at 1.73 Å
F ×1; neighbours 1 V at 1.73 Å
F ×1; neighbours 2 V at 1.92–1.94 Å
F ×1; neighbours 2 V at 1.77–2.24 Å
Volume 369.8 Å³ per formula unit, formation energy -1836 kcal/mol

---

### V2O3F
Space group P-1 (No. 2), 24 atoms in the conventional cell
Cell: a = 5.445 Å, b = 5.465 Å, c = 9.609 Å, α = 101.59 °, β = 96.98 °, γ = 114.96 °
V ×2; neighbours 5 O at 1.74–1.94 Å, 1 F at 2.31 Å
V ×1; neighbours 4 O at 1.85–1.93 Å, 2 F at 1.97 Å
V ×2; neighbours 4 O at 1.91–2.02 Å, 2 F at 1.98–2.01 Å, 1 V at 2.80 Å
V ×2; neighbours 4 O at 1.93–2.02 Å, 2 F at 1.99–2.01 Å, 1 V at 2.80 Å
V ×1; neighbours 6 O at 1.93–1.98 Å
O ×2; neighbours 3 V at 1.93 Å
O ×2; neighbours 3 V at 1.91–1.94 Å
O ×2; neighbours 3 V at 1.85–1.98 Å
O ×2; neighbours 3 V at 1.92–1.94 Å
O ×2; neighbours 3 V at 1.74–2.02 Å
O ×2; neighbours 3 V at 1.93 Å
F ×2; neighbours 3 V at 1.97–2.01 Å
F ×2; neighbours 3 V at 1.98–2.31 Å
Volume 61.7 Å³ per formula unit, formation energy -366 kcal/mol

---

Polymorphs of LiV2O2F3 (±1.2 kcal/mol)

a) C2/c, 85.1 Å³ per formula unit, energy above the lowest 7.0 kcal/mol
   Li: 4 F at 2.03 Å, 2 O at 2.10 Å
   V: 3 O at 1.93–1.99 Å, 3 F at 1.96–2.07 Å, 1 V at 2.66 Å
   O: 3 V at 1.93–1.99 Å, 1 Li at 2.10 Å
   F: 2 V at 1.96–2.01 Å, 1 Li at 2.05 Å
   F: 2 Li at 2.03 Å, 2 V at 2.07 Å

b) Cmcm, 90.9 Å³ per formula unit, energy above the lowest 5.6 kcal/mol
   Li: 4 F at 1.93–2.03 Å, 2 O at 2.25 Å
   V: 3 O at 1.92–1.99 Å, 3 F at 1.98–2.07 Å
   O: 3 V at 1.92–1.99 Å, 1 Li at 2.25 Å
   F: 1 Li at 1.93 Å, 2 V at 1.98–2.02 Å
   F: 2 Li at 2.03 Å, 2 V at 2.07 Å

c) Cc, 85.2 Å³ per formula unit, energy above the lowest 0.0 kcal/mol
   Li: 3 F at 1.77–1.88 Å, 1 O at 2.04 Å
   V: 3 O at 1.92–2.00 Å, 3 F at 2.02–2.06 Å
   V: 3 O at 1.91–1.98 Å, 3 F at 2.01–2.04 Å
   O: 3 V at 1.93–2.00 Å, 1 Li at 2.04 Å
   O: 3 V at 1.91–1.98 Å
   F: 1 Li at 1.88 Å, 2 V at 2.02–2.06 Å
   F: 1 Li at 1.82 Å, 2 V at 2.02–2.04 Å
   F: 1 Li at 1.77 Å, 2 V at 2.01–2.03 Å

d) C2/c, 85.3 Å³ per formula unit, energy above the lowest 4.3 kcal/mol
   Li: 2 F at 1.73 Å
   V: 3 O at 1.93–1.98 Å, 3 F at 1.99–2.06 Å
   O: 3 V at 1.93–1.98 Å
   F: 2 V at 2.06 Å
   F: 1 Li at 1.73 Å, 2 V at 1.99–2.05 Å

e) C2/m, 93.0 Å³ per formula unit, energy above the lowest 3.3 kcal/mol
   Li: 5 F at 1.85–2.31 Å
   V: 5 O at 1.88–2.07 Å, 1 F at 2.19 Å, 1 V at 2.84 Å
   V: 2 O at 1.91–2.00 Å, 4 F at 1.91–1.98 Å
   O: 3 V at 1.88–1.98 Å
   O: 4 V at 2.00–2.07 Å
   F: 2 Li at 1.85 Å, 1 V at 1.91 Å
   F: 1 V at 1.92 Å, 2 Li at 2.04 Å
   F: 3 V at 1.98–2.19 Å, 1 Li at 2.31 Å